# Crystal structures (computed, ±0.05 eV/atom)

H20N8SO13
Space group P2_1 (No. 4), 84 atoms in the conventional cell
Cell: a = 9.812 Å, b = 5.862 Å, c = 12.318 Å, β = 93.03 °
H ×2 at 0.0006 0.4884 0.1096; neighbours 1 N at 1.03 Å
H ×2 at 0.0375 0.5549 0.9852; neighbours 1 N at 1.02 Å
H ×2 at 0.7403 0.5436 0.5839; neighbours 1 N at 1.03 Å
H ×2 at 0.5817 0.0180 0.9871; neighbours 1 N at 1.02 Å
H ×2 at 0.9995 0.4903 0.7499; neighbours 1 N at 1.03 Å
H ×2 at 0.5119 0.4735 0.2810; neighbours 1 N at 1.02 Å
H ×2 at 0.4924 0.9684 0.0964; neighbours 1 N at 1.03 Å
H ×2 at 0.0530 0.4698 0.6209; neighbours 1 N at 1.03 Å
H ×2 at 0.4273 0.5721 0.3847; neighbours 1 N at 1.02 Å
H ×2 at 0.3848 0.6604 0.2567; neighbours 1 N at 1.03 Å
H ×2 at 0.0877 0.7012 0.6976; neighbours 1 N at 1.02 Å
H ×2 at 0.6620 0.3953 0.4831; neighbours 1 N at 1.02 Å
H ×2 at 0.6616 0.9234 0.1001; neighbours 1 N at 1.03 Å
H ×2 at 0.7086 0.6636 0.4614; neighbours 1 N at 1.02 Å
H ×2 at 0.8286 0.4577 0.4786; neighbours 1 N at 1.03 Å
H ×2 at 0.3513 0.3918 0.2965; neighbours 1 N at 1.03 Å
H ×2 at 0.1642 0.4534 0.7277; neighbours 1 N at 1.02 Å
H ×2 at 0.1615 0.4487 0.0722; neighbours 1 N at 1.03 Å
H ×2 at 0.6005 0.1920 0.0946; neighbours 1 N at 1.03 Å
H ×2 at 0.0993 0.7155 0.0891; neighbours 1 N at 1.03 Å
S ×2 at 0.2504 0.0650 0.1667; neighbours 4 O at 1.47–1.48 Å
N ×2 at 0.7484 0.5303 0.1259; neighbours 3 O at 1.25 Å
N ×2 at 0.3924 0.5681 0.6275; neighbours 3 O at 1.25 Å
N ×2 at 0.0759 0.5280 0.6985; neighbours 4 H at 1.02 Å
N ×2 at 0.4189 0.5261 0.3048; neighbours 4 H at 1.02 Å
N ×2 at 0.7355 0.5155 0.5011; neighbours 4 H at 1.02 Å
N ×2 at 0.5840 0.0267 0.0696; neighbours 4 H at 1.02 Å
N ×2 at 0.0762 0.5518 0.0638; neighbours 4 H at 1.02 Å
N ×2 at 0.0721 0.4861 0.4088; neighbours 3 O at 1.24–1.27 Å
O ×2 at 0.2551 0.1277 0.2828; neighbours 1 S at 1.48 Å
O ×2 at 0.8031 0.7229 0.1363; neighbours 1 N at 1.25 Å
O ×2 at 0.6212 0.5125 0.1210; neighbours 1 N at 1.25 Å
O ×2 at 0.3719 0.3605 0.6421; neighbours 1 N at 1.25 Å
O ×2 at 0.4551 0.6369 0.5475; neighbours 1 N at 1.26 Å
O ×2 at 0.8212 0.3564 0.1197; neighbours 1 N at 1.25 Å
O ×2 at 0.1071 0.0103 0.1315; neighbours 1 S at 1.48 Å
O ×2 at 0.2999 0.2579 0.1036; neighbours 1 S at 1.47 Å
O ×2 at 0.3497 0.7102 0.6933; neighbours 1 N at 1.25 Å
O ×2 at 0.3365 0.8627 0.1497; neighbours 1 S at 1.48 Å
O ×2 at 0.1877 0.5631 0.4304; neighbours 1 N at 1.24 Å
O ×2 at 0.0090 0.5245 0.3202; neighbours 1 N at 1.25 Å
O ×2 at 0.0152 0.3635 0.4786; neighbours 1 N at 1.27 Å
Volume 353.8 Å³ per formula unit, formation energy -0.654 eV/atom

---

H4N2SO2
Space group Fdd2 (No. 43), 72 atoms in the conventional cell
Cell: a = 8.977 Å, b = 16.652 Å, c = 4.476 Å
H ×16 at 0.6052 0.6984 0.5910; neighbours 1 N at 1.02 Å
H ×16 at 0.7653 0.6453 0.5404; neighbours 1 N at 1.02 Å
S ×8 at 0.7500 0.7500 0.2379; neighbours 2 O at 1.43 Å, 2 N at 1.62 Å
N ×16 at 0.6825 0.6782 0.4424; neighbours 2 H at 1.02 Å, 1 S at 1.62 Å
O ×16 at 0.8717 0.7153 0.0766; neighbours 1 S at 1.43 Å
Volume 83.6 Å³ per formula unit, formation energy -0.593 eV/atom